Crystal structures (calculated, ±3 kJ/mol per atom)

Bi2OF4
Space group C2/c (No. 15), 28 atoms in the conventional cell
Cell: a = 13.006 Å, b = 5.988 Å, c = 5.390 Å, β = 114.16 °
Bi ×8 at 0.3912 0.2812 0.4242; neighbours 2 O at 2.24–2.34 Å, 6 F at 2.26–2.75 Å
O ×4 at 0.0000 0.0152 0.7500; neighbours 4 Bi at 2.24–2.34 Å
F ×8 at 0.4236 0.1447 0.8618; neighbours 3 Bi at 2.35–2.63 Å
F ×8 at 0.2757 0.4882 0.5510; neighbours 3 Bi at 2.26–2.75 Å
Volume 95.8 Å³ per formula unit, formation energy -1439 kJ/mol

Bi19O27F3
Space group P6_3 (No. 173), 98 atoms in the conventional cell
Cell: a = 12.775 Å, c = 10.470 Å
Bi ×6 at 0.9312 0.6997 0.7414; neighbours 8 O at 2.21–2.85 Å
Bi ×6 at 0.9304 0.7143 0.0801; neighbours 8 O at 2.18–2.91 Å
Bi ×6 at 0.9329 0.6969 0.4130; neighbours 7 O at 2.15–2.89 Å
Bi ×6 at 0.6093 0.4755 0.7689; neighbours 5 O at 2.15–2.65 Å, 1 F at 2.70 Å
Bi ×6 at 0.6069 0.4727 0.1034; neighbours 5 O at 2.16–2.64 Å, 1 F at 2.69 Å
Bi ×6 at 0.6156 0.4832 0.4376; neighbours 5 O at 2.15–2.63 Å, 1 F at 2.74 Å
Bi ×2 at 0.0000 0.0000 0.8519; neighbours 6 O at 2.39 Å
O ×6 at 0.8359 0.8298 0.7491; neighbours 4 Bi at 2.23–2.50 Å
O ×6 at 0.8197 0.8147 0.0713; neighbours 3 Bi at 2.15–2.34 Å
O ×6 at 0.8216 0.8136 0.4079; neighbours 4 Bi at 2.18–2.52 Å
O ×6 at 0.7244 0.6078 0.2399; neighbours 4 Bi at 2.16–2.83 Å
O ×6 at 0.7284 0.6104 0.5834; neighbours 5 Bi at 2.17–2.89 Å
O ×6 at 0.7264 0.6083 0.9062; neighbours 5 Bi at 2.15–2.90 Å
O ×6 at 0.4581 0.4013 0.5727; neighbours 5 Bi at 2.17–2.74 Å
O ×6 at 0.4617 0.4040 0.2461; neighbours 5 Bi at 2.16–2.91 Å
O ×6 at 0.4558 0.3974 0.9117; neighbours 5 Bi at 2.15–2.86 Å
F ×2 at 0.6667 0.3333 0.9080; neighbours 3 Bi at 2.70 Å
F ×2 at 0.6667 0.3333 0.5776; neighbours 3 Bi at 2.74 Å
F ×2 at 0.6667 0.3333 0.2417; neighbours 3 Bi at 2.69 Å
Volume 739.8 Å³ per formula unit, formation energy -5952 kJ/mol

Bi3O4F
Space group P2/c (No. 13), 16 atoms in the conventional cell
Cell: a = 9.135 Å, b = 5.473 Å, c = 5.609 Å, β = 97.40 °
Bi ×4 at 0.1866 0.7139 0.1364; neighbours 3 O at 2.07–2.12 Å, 2 F at 2.63 Å
Bi ×2 at 0.5000 0.2062 0.2500; neighbours 6 O at 2.18–2.68 Å
O ×4 at 0.2840 0.5664 0.4655; neighbours 3 Bi at 2.07–2.68 Å
O ×4 at 0.3709 0.9184 0.0552; neighbours 3 Bi at 2.12–2.30 Å
F ×2 at 0.0000 0.3796 0.2500; neighbours 4 Bi at 2.63 Å
Volume 139.0 Å³ per formula unit, formation energy -1075 kJ/mol

Bi5O7F
Space group Ibca (No. 73), 104 atoms in the conventional cell
Cell: a = 5.161 Å, b = 15.662 Å, c = 23.342 Å
Bi ×16 at 0.5119 0.0812 0.3076; neighbours 6 O at 2.19–2.65 Å, 1 F at 2.79 Å
Bi ×16 at 0.4747 0.9180 0.4352; neighbours 4 O at 2.05–2.89 Å
Bi ×8 at 0.5000 0.2500 0.6967; neighbours 6 O at 2.21–2.92 Å, 2 F at 2.77 Å
O ×16 at 0.7448 0.1673 0.2509; neighbours 4 Bi at 2.21–2.36 Å
O ×16 at 0.4603 0.0760 0.1524; neighbours 4 Bi at 2.05–2.92 Å
O ×16 at 0.5816 0.0462 0.4440; neighbours 3 Bi at 2.09–2.89 Å
O ×8 at 0.2390 0.0000 0.2500; neighbours 4 Bi at 2.19–2.33 Å
F ×8 at 0.0000 0.2500 0.6539; neighbours 4 Bi at 2.77–2.79 Å
Volume 235.8 Å³ per formula unit, formation energy -1613 kJ/mol

Bi6O5F8
Space group P2_1/c (No. 14), 76 atoms in the conventional cell
Cell: a = 6.001 Å, b = 5.522 Å, c = 33.355 Å, β = 90.13 °
Bi ×4 at 0.7224 0.2486 0.5046; neighbours 3 F at 2.23–2.60 Å, 4 O at 2.26–2.66 Å
Bi ×4 at 0.7250 0.7310 0.7524; neighbours 6 F at 2.28–2.81 Å, 2 O at 2.32 Å
Bi ×4 at 0.7121 0.2688 0.8369; neighbours 3 O at 2.19–2.50 Å, 4 F at 2.23–2.63 Å
Bi ×4 at 0.7118 0.1935 0.1671; neighbours 3 O at 2.19–2.37 Å, 4 F at 2.29–2.71 Å
Bi ×4 at 0.7218 0.7270 0.5831; neighbours 4 O at 2.22–2.61 Å, 3 F at 2.25–2.61 Å
Bi ×4 at 0.6917 0.7256 0.9155; neighbours 4 O at 2.21–2.40 Å, 3 F at 2.56–2.76 Å
O ×4 at 0.5069 0.0036 0.7885; neighbours 4 Bi at 2.26–2.50 Å
O ×4 at 0.5136 0.4877 0.3720; neighbours 4 Bi at 2.19–2.40 Å
O ×4 at 0.5025 0.4786 0.1296; neighbours 4 Bi at 2.20–2.61 Å
O ×4 at 0.5159 0.5008 0.0432; neighbours 4 Bi at 2.24–2.54 Å
O ×4 at 0.4855 0.9811 0.9543; neighbours 4 Bi at 2.22–2.66 Å
F ×4 at 0.9299 0.5810 0.5324; neighbours 3 Bi at 2.25–2.60 Å
F ×4 at 0.0032 0.5713 0.9613; neighbours 2 Bi at 2.23–2.56 Å
F ×4 at 0.8804 0.3547 0.6057; neighbours 3 Bi at 2.30–2.76 Å
F ×4 at 0.8622 0.3066 0.8980; neighbours 3 Bi at 2.23–2.61 Å
F ×4 at 0.8598 0.6869 0.6721; neighbours 3 Bi at 2.29–2.81 Å
F ×4 at 0.8542 0.6999 0.8180; neighbours 3 Bi at 2.33–2.71 Å
F ×4 at 0.8720 0.3471 0.7533; neighbours 2 Bi at 2.30–2.51 Å
F ×4 at 0.5139 0.4940 0.2099; neighbours 4 Bi at 2.28–2.49 Å
Volume 276.3 Å³ per formula unit, formation energy -3444 kJ/mol

BiOF
Space group R-3m (No. 166), 18 atoms in the conventional cell
Cell: a = 3.974 Å, c = 19.778 Å
Bi ×6 at 0.0000 0.0000 0.5945; neighbours 4 O at 2.15–2.40 Å, 3 F at 2.45 Å
O ×6 at 0.6667 0.3333 0.6302; neighbours 4 Bi at 2.15–2.40 Å
F ×6 at 0.6667 0.3333 0.4488; neighbours 3 Bi at 2.45 Å
Volume 45.1 Å³ per formula unit, formation energy -496 kJ/mol

BiOF
Space group Pnma (No. 62), 12 atoms in the conventional cell
Cell: a = 6.402 Å, b = 3.575 Å, c = 7.631 Å
Bi ×4 at 0.7043 0.2500 0.5978; neighbours 3 O at 2.19–2.26 Å, 3 F at 2.45 Å
O ×4 at 0.5065 0.2500 0.3639; neighbours 3 Bi at 2.19–2.26 Å
F ×4 at 0.6453 0.2500 0.9153; neighbours 3 Bi at 2.45 Å
Volume 43.7 Å³ per formula unit, formation energy -506 kJ/mol

BiOF
Space group R-3m (No. 166), 18 atoms in the conventional cell
Cell: a = 3.972 Å, c = 20.014 Å
Bi ×6 at 0.3333 0.6667 0.4279; neighbours 4 O at 2.20–2.39 Å, 3 F at 2.48 Å
O ×6 at 0.6667 0.3333 0.4622; neighbours 4 Bi at 2.20–2.39 Å
F ×6 at 0.0000 0.0000 0.3805; neighbours 3 Bi at 2.48 Å
Volume 45.6 Å³ per formula unit, formation energy -504 kJ/mol